Relaxed crystal structures (computed, machine-learned potential, ±0.03 eV/atom)

Li2Co3Cr3O12
Space group P1 (No. 1), 20 atoms in the conventional cell
Cell: a = 5.616 Å, b = 5.785 Å, c = 6.444 Å, α = 74.77 °, β = 76.19 °, γ = 87.75 °
Li ×1 at 0.3013 0.3231 0.6684; neighbours 6 O at 2.02–2.40 Å
Li ×1 at 0.6938 0.6770 0.3280; neighbours 6 O at 2.02–2.38 Å
Cr ×1 at 0.1637 0.1542 0.3194; neighbours 6 O at 1.88–1.97 Å
Cr ×1 at 0.4998 0.4968 0.9943; neighbours 6 O at 1.85–1.96 Å
Cr ×1 at 0.8351 0.8465 0.6809; neighbours 6 O at 1.85–1.97 Å
Co ×1 at 0.6666 0.1644 0.3330; neighbours 6 O at 1.88–1.90 Å
Co ×1 at 0.0030 0.5005 0.0010; neighbours 6 O at 1.87–1.89 Å
Co ×1 at 0.3339 0.8359 0.6705; neighbours 6 O at 1.88 Å
O ×1 at 0.7520 0.2830 0.0233; neighbours 1 Cr at 1.85 Å, 2 Co at 1.88 Å
O ×1 at 0.2532 0.2712 0.0068; neighbours 1 Co at 1.89 Å, 2 Cr at 1.90–1.91 Å, 1 Li at 2.07 Å
O ×1 at 0.5758 0.0660 0.6455; neighbours 2 Co at 1.89 Å, 1 Cr at 1.91 Å, 1 Li at 2.11 Å
O ×1 at 0.9137 0.3887 0.3129; neighbours 2 Co at 1.89 Å, 1 Cr at 1.91 Å, 1 Li at 2.04 Å
O ×1 at 0.0849 0.0638 0.6453; neighbours 2 Cr at 1.85–1.97 Å, 1 Co at 1.89 Å, 1 Li at 2.02 Å
O ×1 at 0.4122 0.3876 0.3156; neighbours 1 Co at 1.89 Å, 2 Cr at 1.94–1.97 Å, 2 Li at 2.14–2.38 Å
O ×1 at 0.5893 0.6130 0.6784; neighbours 1 Co at 1.89 Å, 2 Cr at 1.92–1.97 Å, 2 Li at 2.13–2.40 Å
O ×1 at 0.9108 0.9310 0.3586; neighbours 2 Cr at 1.88–1.95 Å, 1 Co at 1.89 Å, 1 Li at 2.02 Å
O ×1 at 0.0902 0.6105 0.6915; neighbours 2 Co at 1.87 Å, 1 Cr at 1.94 Å, 1 Li at 2.02 Å
O ×1 at 0.4201 0.9395 0.3570; neighbours 1 Cr at 1.88 Å, 2 Co at 1.89 Å, 1 Li at 2.13 Å
O ×1 at 0.7499 0.7263 0.9881; neighbours 2 Cr at 1.87–1.96 Å, 1 Co at 1.89 Å, 1 Li at 2.08 Å
O ×1 at 0.2506 0.7211 0.9815; neighbours 1 Cr at 1.87 Å, 2 Co at 1.88 Å
Volume 196.1 Å³ per formula unit, formation energy -1.685 eV/atom

---

Li7CoCr3P6O24
Space group R3 (No. 146), 123 atoms in the conventional cell
Cell: a = 8.265 Å, c = 22.261 Å
Li ×9 at 0.3104 0.2863 0.4561; neighbours 4 O at 1.92–2.08 Å
Li ×9 at 0.0332 0.3170 0.5508; neighbours 4 O at 1.92–2.04 Å
Li ×3 at 0.6667 0.3333 0.3696; neighbours 3 O at 2.09 Å
Cr ×3 at 0.6667 0.3333 0.4889; neighbours 6 O at 1.96–2.01 Å
Cr ×3 at 0.0000 0.0000 0.6462; neighbours 6 O at 1.94–2.00 Å
Cr ×3 at 0.0000 0.0000 0.3575; neighbours 6 O at 1.91–2.01 Å
Co ×3 at 0.3333 0.6667 0.5200; neighbours 6 O at 2.08 Å
P ×9 at 0.0388 0.3732 0.4178; neighbours 4 O at 1.49–1.57 Å
P ×9 at 0.3770 0.3283 0.5870; neighbours 4 O at 1.49–1.58 Å
O ×9 at 0.3415 0.8645 0.3620; neighbours 1 P at 1.49 Å, 1 Cr at 1.94 Å
O ×9 at 0.8837 0.4236 0.4323; neighbours 1 P at 1.57 Å, 2 Li at 2.01–2.09 Å, 1 Cr at 2.01 Å
O ×9 at 0.9404 0.1599 0.4106; neighbours 1 P at 1.54 Å, 1 Li at 1.92 Å, 1 Cr at 2.01 Å
O ×9 at 0.1727 0.4193 0.4716; neighbours 1 P at 1.54 Å, 2 Li at 1.97–2.04 Å, 1 Co at 2.09 Å
O ×9 at 0.4302 0.2432 0.5320; neighbours 1 P at 1.58 Å, 1 Cr at 1.96 Å, 2 Li at 2.02–2.08 Å
O ×9 at 0.4346 0.5304 0.5736; neighbours 1 P at 1.52 Å, 1 Li at 1.92 Å, 1 Co at 2.08 Å
O ×9 at 0.1632 0.2073 0.5899; neighbours 1 P at 1.54 Å, 1 Li at 1.93 Å, 1 Cr at 2.00 Å
O ×9 at 0.8436 0.5379 0.6433; neighbours 1 P at 1.49 Å, 1 Cr at 1.91 Å
Volume 439.0 Å³ per formula unit, formation energy -2.526 eV/atom
Same arrangement of atoms: Li7NiFe3P6O24